Relaxed crystal structures (computed, machine-learned potential, ±0.05 eV/atom)

### Rb2Mg
Space group Cmcm (No. 63), 12 atoms in the conventional cell
Cell: a = 17.709 Å, b = 8.007 Å, c = 5.526 Å
Rb ×8 at 0.6390 0.2291 0.7500; neighbours 3 Mg at 3.80–3.97 Å, 7 Rb at 4.59–5.14 Å
Mg ×4 at 0.0000 0.9089 0.2500; neighbours 2 Mg at 3.12 Å, 6 Rb at 3.80–3.97 Å
Volume 195.9 Å³ per formula unit, formation energy 0.183 eV/atom

### RbMg3
Space group Pmm2 (No. 25), 4 atoms in the conventional cell
Cell: a = 3.307 Å, b = 5.108 Å, c = 8.050 Å
Rb ×1 at 0.0000 0.5000 0.1322; neighbours 4 Rb at 3.31–5.11 Å, 8 Mg at 3.87–4.16 Å
Mg ×1 at 0.5000 0.5000 0.6578; neighbours 8 Mg at 3.10–3.31 Å, 2 Rb at 4.16 Å
Mg ×1 at 0.5000 0.0000 0.4392; neighbours 6 Mg at 3.10–3.31 Å, 4 Rb at 3.92 Å
Mg ×1 at 0.0000 0.0000 0.7708; neighbours 8 Mg at 3.14–3.31 Å, 2 Rb at 3.87 Å
Volume 136.0 Å³ per formula unit, formation energy 0.225 eV/atom

---

Relaxed crystal structure (±5 kJ/mol per atom)

### RbMg2
Space group Cmcm (No. 63), 12 atoms in the conventional cell
Cell: a = 3.585 Å, b = 26.989 Å, c = 4.938 Å
Rb ×4 at 0.0000 0.6731 0.7500; neighbours 8 Rb at 3.59–5.15 Å, 4 Mg at 3.98–4.04 Å
Mg ×4 at 0.5000 0.9426 0.7500; neighbours 6 Mg at 3.09–3.16 Å, 2 Rb at 3.98 Å
Mg ×4 at 0.5000 0.5390 0.7500; neighbours 8 Mg at 3.09–3.25 Å, 2 Rb at 4.04 Å
Volume 119.5 Å³ per formula unit, formation energy 48 kJ/mol